Crystal structures (calculated, machine-learned potential, ±0.03 eV/atom)

### Cu2CrO6
Space group Cmcm (No. 63), 36 atoms in the conventional cell
Cell: a = 5.500 Å, b = 9.034 Å, c = 9.215 Å
Cr ×4 at 0.0000 0.0398 0.2500; neighbours 4 O at 1.58–1.77 Å
Cu ×8 at 0.2500 0.2500 0.5000; neighbours 4 O at 1.80–1.85 Å
O ×8 at 0.0000 0.1500 0.4083; neighbours 1 Cr at 1.77 Å, 2 Cu at 1.85 Å
O ×8 at 0.7662 0.9378 0.2500; neighbours 1 Cr at 1.58 Å
O ×8 at 0.0000 0.6582 0.4119; neighbours 2 Cu at 1.80 Å
Volume 114.5 Å³ per formula unit, formation energy -0.833 eV/atom

### Cu2Cr3O12
Space group Pbcn (No. 60), 68 atoms in the conventional cell
Cell: a = 11.842 Å, b = 8.811 Å, c = 8.776 Å
Cr ×4 at 0.0000 0.4775 0.2500; neighbours 4 O at 1.64–1.66 Å
Cr ×8 at 0.8512 0.0862 0.6236; neighbours 4 O at 1.64–1.66 Å
Cu ×8 at 0.8786 0.2511 0.9549; neighbours 6 O at 1.93–1.95 Å
O ×8 at 0.9792 0.1511 0.5956; neighbours 1 Cr at 1.64 Å, 1 Cu at 1.95 Å
O ×8 at 0.8941 0.5888 0.3021; neighbours 1 Cr at 1.66 Å, 1 Cu at 1.95 Å
O ×8 at 0.9558 0.3755 0.1054; neighbours 1 Cr at 1.64 Å, 1 Cu at 1.94 Å
O ×8 at 0.8490 0.1019 0.1123; neighbours 1 Cr at 1.66 Å, 1 Cu at 1.94 Å
O ×8 at 0.8065 0.1276 0.7980; neighbours 1 Cr at 1.66 Å, 1 Cu at 1.95 Å
O ×8 at 0.7680 0.1601 0.4931; neighbours 1 Cr at 1.65 Å, 1 Cu at 1.93 Å
Volume 228.9 Å³ per formula unit, formation energy -1.143 eV/atom